# Crystal structures (calculated, from a machine-learned potential, ±5 kJ/mol per atom)

Ti3V5O16
Space group P1 (No. 1), 24 atoms in the conventional cell
Cell: a = 5.804 Å, b = 5.825 Å, c = 8.935 Å, α = 90.79 °, β = 90.10 °, γ = 119.74 °
Ti ×1 at 0.1456 0.8145 0.1936
Ti ×1 at 0.2261 0.3494 0.2103
Ti ×1 at 0.3084 0.1173 0.7104
V ×1 at 0.3240 0.6566 0.4910
V ×1 at 0.6706 0.8638 0.2284
V ×1 at 0.6930 0.3152 0.9894
V ×1 at 0.8420 0.1906 0.6956
V ×1 at 0.7747 0.6489 0.7274
O ×1 at 0.1447 0.8080 0.6040
O ×1 at 0.0708 0.5383 0.3410
O ×1 at 0.3505 0.6720 0.1012
O ×1 at 0.0228 0.0129 0.3097
O ×1 at 0.9831 0.0032 0.8104
O ×1 at 0.1554 0.3310 0.6014
O ×1 at 0.5042 0.9701 0.3399
O ×1 at 0.5002 0.5312 0.3443
O ×1 at 0.3513 0.1610 0.0969
O ×1 at 0.6342 0.8327 0.5991
O ×1 at 0.5129 0.4835 0.8426
O ×1 at 0.5260 0.0477 0.8373
O ×1 at 0.6414 0.3265 0.6022
O ×1 at 0.8272 0.6584 0.1003
O ×1 at 0.9444 0.4798 0.8371
O ×1 at 0.8464 0.1876 0.1020
Volume 262.3 Å³ per formula unit, formation energy -6171 kJ/mol

---

Lu2RuPd
Space group Fm-3m (No. 225), 16 atoms in the conventional cell
Cell: a = 6.685 Å
Lu ×8 at 0.7500 0.7500 0.7500
Pd ×4 at 0.0000 0.5000 0.5000
Ru ×4 at 0.5000 0.5000 0.5000
Volume 74.7 Å³ per formula unit, formation energy -282 kJ/mol
Same arrangement of atoms: CrTc2Al, Li2MgGe, WTc2Ge, Ti2RePt

---

Pr3Gd
Space group P6_3/mmc (No. 194), 8 atoms in the conventional cell
Cell: a = 7.281 Å, c = 5.864 Å
Pr ×6 at 0.3351 0.1676 0.7500
Gd ×2 at 0.6667 0.3333 0.2500
Volume 134.6 Å³ per formula unit, formation energy 10 kJ/mol
Same arrangement of atoms: Lu3Tl, Tc3Sn, SrNd3, Re3Fe

---

Pr
Space group Fm-3m (No. 225), 4 atoms in the conventional cell
Cell: a = 5.113 Å
Pr ×4 at 0.0000 0.0000 0.0000
Volume 33.4 Å³ per formula unit, formation energy 1 kJ/mol
Same arrangement of atoms: K, Pb, Rb, Co

---

BaFe2TiSi2O10
Space group P2_1 (No. 4), 32 atoms in the conventional cell
Cell: a = 5.310 Å, b = 6.936 Å, c = 10.726 Å, β = 93.94 °
Ba ×2 at 0.7500 0.7508 0.0738
Ti ×2 at 0.7680 0.2530 0.1600
Fe ×2 at 0.0397 0.4562 0.5217
Fe ×2 at 0.4956 0.2291 0.5014
Si ×2 at 0.2806 0.9834 0.2522
Si ×2 at 0.7186 0.0200 0.7457
O ×2 at 0.2883 0.0425 0.4011
O ×2 at 0.6594 0.9635 0.5974
O ×2 at 0.8314 0.2365 0.4489
O ×2 at 0.0201 0.0532 0.1834
O ×2 at 0.9943 0.9539 0.7968
O ×2 at 0.5153 0.0563 0.1802
O ×2 at 0.5025 0.9456 0.8300
O ×2 at 0.2779 0.7517 0.2557
O ×2 at 0.7460 0.7943 0.3880
O ×2 at 0.7654 0.2600 0.0026
Volume 197.1 Å³ per formula unit, formation energy -4215 kJ/mol

---

Rb8ThMo6O24
Space group C2/c (No. 15), 156 atoms in the conventional cell
Cell: a = 10.620 Å, b = 17.872 Å, c = 14.946 Å, β = 103.34 °
Rb ×4 at 0.0000 0.9152 0.2500
Rb ×8 at 0.3920 0.5774 0.4495
Rb ×8 at 0.8986 0.4215 0.4537
Rb ×4 at 0.0000 0.5910 0.2500
Rb ×8 at 0.9211 0.7531 0.4549
Th ×4 at 0.0000 0.2704 0.2500
Mo ×8 at 0.7039 0.5842 0.3432
Mo ×8 at 0.2076 0.7513 0.3505
Mo ×8 at 0.1934 0.4086 0.3547
O ×8 at 0.1357 0.3855 0.2351
O ×8 at 0.1258 0.3274 0.3964
O ×8 at 0.1252 0.4886 0.3909
O ×8 at 0.1371 0.7501 0.2331
O ×8 at 0.3614 0.4080 0.3957
O ×8 at 0.8830 0.2441 0.3651
O ×8 at 0.1615 0.8330 0.3997
O ×8 at 0.1513 0.6742 0.4024
O ×8 at 0.7078 0.5454 0.2364
O ×8 at 0.6244 0.5205 0.4001
O ×8 at 0.1209 0.1742 0.3311
O ×8 at 0.8639 0.5942 0.4062
Volume 690.1 Å³ per formula unit, formation energy -8878 kJ/mol

---

K2VOF4
Space group Pna2_1 (No. 33), 32 atoms in the conventional cell
Cell: a = 7.312 Å, b = 11.404 Å, c = 5.593 Å
K ×4 at 0.3241 0.9092 0.7584
K ×4 at 0.4837 0.7220 0.2517
V ×4 at 0.3151 0.5662 0.7417
O ×4 at 0.1791 0.6140 0.5376
F ×4 at 0.2213 0.4083 0.7731
F ×4 at 0.4999 0.4997 0.0240
F ×4 at 0.4731 0.6978 0.7733
F ×4 at 0.1819 0.6130 0.0175
Volume 116.6 Å³ per formula unit, formation energy -2353 kJ/mol

---

TmCd
Space group Pm-3m (No. 221), 2 atoms in the conventional cell
Cell: a = 3.655 Å
Tm ×1 at 0.0000 0.0000 0.0000
Cd ×1 at 0.5000 0.5000 0.5000
Volume 48.8 Å³ per formula unit, formation energy -69 kJ/mol
Same arrangement of atoms: YAl, AuAl, TiN, YTl